## Crystal structures (computed, ±0.03 eV/atom)

### MgFe4Te2O12
Space group P2 (No. 3), 19 atoms in the conventional cell
Cell: a = 4.736 Å, b = 8.936 Å, c = 4.800 Å, β = 90.44 °
Mg ×1 at 0.5000 0.3090 0.0000; neighbours 6 O at 1.91–2.29 Å
Fe ×1 at 0.0000 0.6674 0.0000; neighbours 6 O at 2.02–2.07 Å
Fe ×1 at 0.5000 0.1541 0.5000; neighbours 6 O at 1.98–2.15 Å
Fe ×1 at 0.0000 0.3457 0.0000; neighbours 6 O at 2.04–2.11 Å
Fe ×1 at 0.5000 0.8490 0.5000; neighbours 6 O at 1.98–2.10 Å
Te ×1 at 0.0000 0.0004 0.0000; neighbours 6 O at 1.91–1.96 Å
Te ×1 at 0.5000 0.5143 0.5000; neighbours 6 O at 1.89–1.95 Å
O ×2 at 0.7068 0.3490 0.6676; neighbours 1 Mg at 1.91 Å, 1 Te at 1.94 Å, 2 Fe at 2.11–2.15 Å
O ×2 at 0.7119 0.6680 0.6727; neighbours 1 Te at 1.89 Å, 2 Fe at 2.07 Å
O ×2 at 0.2032 0.8422 0.8236; neighbours 1 Te at 1.91 Å, 2 Fe at 2.02–2.10 Å
O ×2 at 0.7828 0.1647 0.1639; neighbours 1 Te at 1.96 Å, 1 Mg at 2.01 Å, 2 Fe at 2.07–2.11 Å
O ×2 at 0.2675 0.0013 0.3049; neighbours 1 Te at 1.93 Å, 2 Fe at 1.98 Å
O ×2 at 0.2471 0.5049 0.8179; neighbours 1 Te at 1.95 Å, 2 Fe at 2.04–2.06 Å, 1 Mg at 2.29 Å
Volume 203.1 Å³ per formula unit, formation energy -1.534 eV/atom

### ScBiO3
Space group R3c (No. 161), 30 atoms in the conventional cell
Cell: a = 5.753 Å, c = 14.386 Å
Sc ×6 at 0.0000 0.0000 0.2206; neighbours 6 O at 2.05–2.18 Å
Bi ×6 at 0.0000 0.0000 0.0086; neighbours 6 O at 2.22–2.61 Å
O ×18 at 0.3066 0.0821 0.1165; neighbours 2 Sc at 2.05–2.18 Å, 2 Bi at 2.22–2.61 Å
Volume 68.7 Å³ per formula unit, formation energy -2.553 eV/atom

### Ti6P2O
Space group C2/m (No. 12), 18 atoms in the conventional cell
Cell: a = 9.844 Å, b = 3.279 Å, c = 7.679 Å, β = 90.93 °
Ti ×4 at 0.9450 0.5000 0.2591; neighbours 1 O at 2.07 Å, 3 P at 2.53–3.00 Å, 5 Ti at 2.88–3.35 Å
Ti ×4 at 0.6377 0.5000 0.0479; neighbours 2 O at 2.15 Å, 3 P at 2.51–2.57 Å, 4 Ti at 2.80–3.04 Å
Ti ×4 at 0.6394 0.5000 0.4443; neighbours 3 P at 2.47–2.57 Å, 11 Ti at 2.85–3.35 Å
P ×4 at 0.7495 0.0000 0.2510; neighbours 9 Ti at 2.47–3.00 Å
O ×2 at 0.5000 0.0000 0.0000; neighbours 6 Ti at 2.07–2.15 Å
Volume 123.9 Å³ per formula unit, formation energy -1.386 eV/atom

### MnO2
Space group P2/m (No. 10), 18 atoms in the conventional cell
Cell: a = 9.275 Å, b = 2.850 Å, c = 9.363 Å, β = 91.90 °
Mn ×1 at 0.0000 0.5000 0.0000; neighbours 6 O at 1.90 Å
Mn ×2 at 0.9868 0.0000 0.7350; neighbours 6 O at 1.87–1.91 Å
Mn ×1 at 0.5000 0.0000 0.5000; neighbours 6 O at 1.90 Å
Mn ×2 at 0.2343 0.5000 0.5209; neighbours 6 O at 1.87–1.91 Å
O ×2 at 0.9091 0.5000 0.3406; neighbours 3 Mn at 1.87 Å
O ×2 at 0.9023 0.0000 0.0899; neighbours 3 Mn at 1.90 Å
O ×2 at 0.8892 0.5000 0.8258; neighbours 3 Mn at 1.90 Å
O ×2 at 0.8525 0.0000 0.5792; neighbours 3 Mn at 1.87 Å
O ×2 at 0.6000 0.5000 0.5940; neighbours 3 Mn at 1.90 Å
O ×2 at 0.3351 0.0000 0.6148; neighbours 3 Mn at 1.90 Å
Volume 41.2 Å³ per formula unit, formation energy -1.783 eV/atom


## Crystal structures (±0.05 eV/atom)

### Li9Co5Mn2O16
Space group Cm (No. 8), 64 atoms in the conventional cell
Cell: a = 11.378 Å, b = 5.619 Å, c = 7.984 Å, β = 91.04 °
Li ×2; neighbours 6 O at 1.91–2.12 Å
Li ×2; neighbours 6 O at 2.02–2.16 Å
Li ×2; neighbours 6 O at 2.02–2.13 Å
Li ×4; neighbours 6 O at 2.02–2.17 Å
Li ×4; neighbours 6 O at 1.98–2.18 Å
Li ×2; neighbours 6 O at 1.97–2.15 Å
Li ×2; neighbours 6 O at 1.94–2.12 Å
Mn ×4; neighbours 6 O at 1.82–1.95 Å, 1 Mn at 2.79 Å
Co ×4; neighbours 6 O at 1.90–1.94 Å
Co ×2; neighbours 6 O at 1.89–1.93 Å
Co ×2; neighbours 6 O at 1.89–1.95 Å
Co ×2; neighbours 6 O at 1.88–1.95 Å
O ×2; neighbours 2 Mn at 1.88 Å, 4 Li at 2.03–2.12 Å
O ×2; neighbours 3 Co at 1.89–1.91 Å, 3 Li at 2.02–2.17 Å
O ×2; neighbours 2 Mn at 1.92 Å, 1 Co at 1.95 Å, 3 Li at 2.10–2.13 Å
O ×4; neighbours 2 Co at 1.91–1.93 Å, 1 Mn at 1.95 Å, 3 Li at 2.10–2.16 Å
O ×4; neighbours 2 Co at 1.89 Å, 4 Li at 1.97–2.04 Å
O ×2; neighbours 3 Co at 1.88–1.94 Å, 3 Li at 2.02–2.08 Å
O ×2; neighbours 2 Co at 1.90 Å, 4 Li at 1.91–2.02 Å
O ×2; neighbours 1 Co at 1.93 Å, 2 Mn at 1.94 Å, 3 Li at 2.07–2.16 Å
O ×2; neighbours 3 Co at 1.89–1.92 Å, 3 Li at 2.02–2.09 Å
O ×4; neighbours 1 Mn at 1.82 Å, 1 Co at 1.95 Å, 4 Li at 2.06–2.11 Å
O ×4; neighbours 3 Co at 1.90–1.94 Å, 3 Li at 2.07–2.18 Å
O ×2; neighbours 2 Mn at 1.91 Å, 1 Co at 1.95 Å, 3 Li at 2.14 Å
Volume 255.2 Å³ per formula unit, formation energy -1.898 eV/atom

### CaB2F8
Space group Pbca (No. 61), 88 atoms in the conventional cell
Cell: a = 8.801 Å, b = 13.227 Å, c = 9.235 Å
Ca ×8; neighbours 8 F at 2.33–2.38 Å
B ×8; neighbours 4 F at 1.39 Å
B ×8; neighbours 4 F at 1.39 Å
F ×8; neighbours 1 B at 1.40 Å, 1 Ca at 2.34 Å
F ×8; neighbours 1 B at 1.39 Å, 1 Ca at 2.33 Å
F ×8; neighbours 1 B at 1.40 Å, 1 Ca at 2.33 Å
F ×8; neighbours 1 B at 1.39 Å, 1 Ca at 2.33 Å
F ×8; neighbours 1 B at 1.39 Å, 1 Ca at 2.38 Å
F ×8; neighbours 1 B at 1.39 Å, 1 Ca at 2.35 Å
F ×8; neighbours 1 B at 1.40 Å, 1 Ca at 2.37 Å
F ×8; neighbours 1 B at 1.39 Å, 1 Ca at 2.33 Å
Volume 134.4 Å³ per formula unit, formation energy -3.493 eV/atom

### DyN
Space group Fm-3m (No. 225), 8 atoms in the conventional cell
Cell: a = 4.868 Å
Dy ×4; neighbours 6 N at 2.43 Å
N ×4; neighbours 6 Dy at 2.43 Å
Volume 28.8 Å³ per formula unit, formation energy -1.870 eV/atom
Same arrangement of atoms: NpO, ScSe, LaSe, MgSb